## Relaxed crystal structures (calculated, from a machine-learned potential, ±0.04 eV/atom)

### Zn3Pb2P2Te2O14
Space group Pc (No. 7), 46 atoms in the conventional cell
Cell: a = 5.240 Å, b = 7.903 Å, c = 15.126 Å, β = 90.16 °
Zn ×2; neighbours 4 O at 1.94–1.98 Å
Zn ×2; neighbours 4 O at 1.94–1.99 Å
Zn ×2; neighbours 5 O at 1.95–2.16 Å
Te ×2; neighbours 4 O at 1.88–2.40 Å
Te ×2; neighbours 4 O at 1.88–2.45 Å
P ×2; neighbours 4 O at 1.52–1.56 Å
P ×2; neighbours 4 O at 1.53–1.56 Å
Pb ×2; neighbours 8 O at 2.40–2.97 Å
Pb ×2; neighbours 8 O at 2.40–2.99 Å
O ×2; neighbours 1 P at 1.56 Å, 1 Zn at 1.98 Å, 2 Pb at 2.56–2.90 Å
O ×2; neighbours 1 P at 1.56 Å, 1 Zn at 1.99 Å, 2 Pb at 2.50–2.91 Å
O ×2; neighbours 1 P at 1.52 Å, 2 Pb at 2.40–2.88 Å
O ×2; neighbours 1 P at 1.53 Å, 2 Pb at 2.40–2.76 Å
O ×2; neighbours 1 P at 1.53 Å, 1 Zn at 2.16 Å, 1 Pb at 2.76 Å
O ×2; neighbours 1 P at 1.53 Å, 1 Zn at 2.10 Å, 1 Pb at 2.71 Å
O ×2; neighbours 1 P at 1.54 Å, 1 Zn at 1.94 Å, 1 Pb at 2.99 Å
O ×2; neighbours 1 P at 1.54 Å, 1 Zn at 1.97 Å, 1 Pb at 2.69 Å
O ×2; neighbours 1 Te at 1.91 Å, 1 Zn at 1.95 Å, 1 Pb at 2.51 Å
O ×2; neighbours 1 Te at 1.90 Å, 1 Zn at 1.95 Å, 1 Pb at 2.59 Å
O ×2; neighbours 2 Te at 1.88–2.45 Å, 1 Zn at 1.96 Å
O ×2; neighbours 2 Te at 1.89–2.40 Å, 1 Zn at 1.95 Å
O ×2; neighbours 1 Te at 1.90 Å, 2 Zn at 1.96–2.11 Å, 1 Pb at 2.97 Å
O ×2; neighbours 1 Te at 1.88 Å, 1 Zn at 1.94 Å, 1 Pb at 2.46 Å
Volume 313.2 Å³ per formula unit, formation energy -1.860 eV/atom

### PbTh4P6O24
Space group P1 (No. 1), 35 atoms in the conventional cell
Cell: a = 6.833 Å, b = 8.102 Å, c = 9.339 Å, α = 100.51 °, β = 111.38 °, γ = 90.05 °
Th ×1; neighbours 9 O at 2.32–2.63 Å
Th ×1; neighbours 9 O at 2.30–2.52 Å
Th ×1; neighbours 9 O at 2.31–2.76 Å
Th ×1; neighbours 9 O at 2.37–2.61 Å
P ×1; neighbours 4 O at 1.51–1.55 Å
P ×1; neighbours 4 O at 1.52–1.55 Å
P ×1; neighbours 4 O at 1.51–1.55 Å
P ×1; neighbours 4 O at 1.51–1.56 Å
P ×1; neighbours 4 O at 1.52–1.54 Å
P ×1; neighbours 4 O at 1.51–1.56 Å
Pb ×1; neighbours 8 O at 2.41–3.03 Å
O ×1; neighbours 1 P at 1.53 Å, 1 Th at 2.45 Å, 1 Pb at 2.73 Å
O ×1; neighbours 1 P at 1.52 Å, 1 Th at 2.40 Å, 1 Pb at 2.84 Å
O ×1; neighbours 1 P at 1.52 Å, 1 Th at 2.37 Å, 1 Pb at 2.92 Å
O ×1; neighbours 1 P at 1.51 Å, 1 Th at 2.31 Å
O ×1; neighbours 1 P at 1.55 Å, 2 Th at 2.47–2.52 Å
O ×1; neighbours 1 P at 1.54 Å, 2 Th at 2.48–2.52 Å
O ×1; neighbours 1 P at 1.54 Å, 2 Th at 2.47 Å
O ×1; neighbours 1 P at 1.56 Å, 2 Th at 2.44–2.46 Å
O ×1; neighbours 1 P at 1.55 Å, 2 Th at 2.46–2.53 Å
O ×1; neighbours 1 P at 1.56 Å, 2 Th at 2.42–2.48 Å
O ×1; neighbours 1 P at 1.54 Å, 2 Th at 2.43–2.59 Å
O ×1; neighbours 1 P at 1.56 Å, 2 Th at 2.42–2.47 Å
O ×1; neighbours 1 P at 1.51 Å, 1 Th at 2.38 Å
O ×1; neighbours 1 P at 1.54 Å, 1 Th at 2.47 Å, 1 Pb at 2.52 Å
O ×1; neighbours 1 P at 1.52 Å, 1 Th at 2.38 Å
O ×1; neighbours 1 P at 1.55 Å, 1 Pb at 2.41 Å, 1 Th at 2.51 Å
O ×1; neighbours 1 P at 1.51 Å, 1 Th at 2.30 Å
O ×1; neighbours 1 P at 1.51 Å, 1 Th at 2.32 Å
O ×1; neighbours 1 P at 1.53 Å, 1 Th at 2.38 Å, 1 Pb at 2.63 Å
O ×1; neighbours 1 P at 1.51 Å, 1 Th at 2.34 Å
O ×1; neighbours 1 P at 1.55 Å, 2 Th at 2.52–2.61 Å, 1 Pb at 2.79 Å
O ×1; neighbours 1 P at 1.54 Å, 2 Th at 2.42–2.76 Å, 1 Pb at 3.03 Å
O ×1; neighbours 1 P at 1.54 Å, 2 Th at 2.49 Å
O ×1; neighbours 1 P at 1.54 Å, 2 Th at 2.42–2.63 Å
Volume 472.0 Å³ per formula unit, formation energy -3.159 eV/atom

### PbTiP2O8
Space group C2/c (No. 15), 48 atoms in the conventional cell
Cell: a = 16.552 Å, b = 5.152 Å, c = 8.158 Å, β = 116.02 °
Ti ×4; neighbours 6 O at 1.87–1.97 Å
P ×8; neighbours 4 O at 1.51–1.55 Å
Pb ×4; neighbours 8 O at 2.53–2.72 Å
O ×8; neighbours 1 P at 1.55 Å, 1 Ti at 1.95 Å, 1 Pb at 2.72 Å
O ×8; neighbours 1 P at 1.51 Å, 2 Pb at 2.53–2.71 Å
O ×8; neighbours 1 P at 1.54 Å, 1 Ti at 1.97 Å, 1 Pb at 2.72 Å
O ×8; neighbours 1 P at 1.53 Å, 1 Ti at 1.87 Å
Volume 156.3 Å³ per formula unit, formation energy -2.573 eV/atom

### Pb2U3P2O16
Space group P2_1/m (No. 11), 46 atoms in the conventional cell
Cell: a = 6.695 Å, b = 16.977 Å, c = 7.000 Å, β = 111.67 °
U ×4; neighbours 7 O at 1.79–2.47 Å
U ×2; neighbours 8 O at 1.80–2.61 Å
P ×4; neighbours 4 O at 1.51–1.55 Å
Pb ×4; neighbours 6 O at 2.35–3.08 Å
O ×4; neighbours 1 U at 1.85 Å, 1 Pb at 2.36 Å
O ×4; neighbours 1 P at 1.53 Å, 2 Pb at 2.35–2.50 Å
O ×2; neighbours 3 U at 2.21–2.23 Å
O ×4; neighbours 1 P at 1.51 Å, 1 U at 2.36 Å
O ×2; neighbours 1 U at 1.81 Å
O ×4; neighbours 1 P at 1.55 Å, 2 U at 2.47–2.61 Å, 1 Pb at 2.62 Å
O ×4; neighbours 1 U at 1.79 Å, 1 Pb at 3.08 Å
O ×2; neighbours 3 U at 2.23 Å
O ×4; neighbours 1 P at 1.54 Å, 2 U at 2.40–2.59 Å, 1 Pb at 3.00 Å
O ×2; neighbours 1 U at 1.80 Å
Volume 369.7 Å³ per formula unit, formation energy -2.740 eV/atom

### Pb2U3P2O21
Space group P2_1/m (No. 11), 56 atoms in the conventional cell
Cell: a = 6.835 Å, b = 16.641 Å, c = 7.430 Å, β = 103.76 °
U ×2; neighbours 8 O at 1.77–2.68 Å
U ×4; neighbours 7 O at 1.86–2.41 Å
P ×4; neighbours 4 O at 1.51–1.57 Å
Pb ×4; neighbours 7 O at 2.05–2.94 Å
O ×2; neighbours 1 U at 1.80 Å
O ×2; neighbours 1 U at 1.77 Å
O ×4; neighbours 1 U at 1.88 Å, 1 Pb at 2.19 Å
O ×4; neighbours 1 U at 1.86 Å, 1 Pb at 2.28 Å
O ×4; neighbours 1 P at 1.54 Å, 2 U at 2.41–2.48 Å
O ×4; neighbours 1 P at 1.53 Å, 2 U at 2.31–2.68 Å
O ×4; neighbours 1 P at 1.51 Å, 1 U at 2.26 Å
O ×4; neighbours 1 P at 1.57 Å, 2 Pb at 2.32–2.42 Å
O ×2; neighbours 3 U at 2.18–2.28 Å
O ×2; neighbours 3 U at 2.20–2.28 Å
O ×4; neighbours 1 Pb at 2.05 Å
O ×4; neighbours 1 O at 1.46 Å, 2 Pb at 2.10–2.94 Å
O ×2
Volume 410.4 Å³ per formula unit, formation energy -1.926 eV/atom

### Pb2UP2O10
Space group P-1 (No. 2), 30 atoms in the conventional cell
Cell: a = 6.634 Å, b = 6.805 Å, c = 10.387 Å, α = 86.49 °, β = 78.37 °, γ = 81.73 °
U ×2; neighbours 7 O at 1.79–2.53 Å
P ×2; neighbours 4 O at 1.53 Å
P ×2; neighbours 4 O at 1.52–1.56 Å
Pb ×2; neighbours 5 O at 2.28–2.92 Å
Pb ×2; neighbours 7 O at 2.32–2.96 Å
O ×2; neighbours 1 P at 1.54 Å, 2 Pb at 2.28–2.96 Å
O ×2; neighbours 1 P at 1.52 Å, 1 U at 2.30 Å
O ×2; neighbours 1 U at 1.79 Å
O ×2; neighbours 1 P at 1.56 Å, 2 U at 2.34–2.53 Å
O ×2; neighbours 1 P at 1.52 Å, 2 Pb at 2.47 Å
O ×2; neighbours 1 P at 1.54 Å, 2 Pb at 2.30–2.50 Å
O ×2; neighbours 1 P at 1.53 Å, 2 Pb at 2.32–2.52 Å
O ×2; neighbours 1 U at 1.80 Å, 1 Pb at 2.92 Å
O ×2; neighbours 1 P at 1.55 Å, 1 U at 2.42 Å, 2 Pb at 2.66–2.88 Å
O ×2; neighbours 1 P at 1.54 Å, 1 U at 2.28 Å, 1 Pb at 2.85 Å
Volume 227.1 Å³ per formula unit, formation energy -2.502 eV/atom

### PbV2P4O14
Space group P-1 (No. 2), 21 atoms in the conventional cell
Cell: a = 4.784 Å, b = 7.107 Å, c = 7.854 Å, α = 89.69 °, β = 87.59 °, γ = 73.72 °
V ×1; neighbours 6 O at 1.95–2.08 Å
V ×1; neighbours 6 O at 1.94–2.07 Å
P ×2; neighbours 4 O at 1.49–1.58 Å
P ×2; neighbours 4 O at 1.49–1.60 Å
Pb ×1; neighbours 6 O at 2.50–2.77 Å
O ×2; neighbours 2 P at 1.58–1.60 Å
O ×2; neighbours 1 P at 1.54 Å, 1 V at 2.08 Å, 1 Pb at 2.77 Å
O ×2; neighbours 1 P at 1.50 Å, 1 V at 1.95 Å
O ×2; neighbours 1 P at 1.54 Å, 1 V at 1.97 Å, 1 Pb at 2.50 Å
O ×2; neighbours 1 P at 1.53 Å, 1 V at 2.07 Å, 1 Pb at 2.58 Å
O ×2; neighbours 1 P at 1.49 Å, 1 V at 1.96 Å
O ×2; neighbours 1 P at 1.49 Å, 1 V at 1.94 Å
Volume 256.1 Å³ per formula unit, formation energy -2.479 eV/atom

### Pb6VP3O16
Space group P1 (No. 1), 26 atoms in the conventional cell
Cell: a = 5.849 Å, b = 7.447 Å, c = 9.379 Å, α = 100.53 °, β = 90.87 °, γ = 112.91 °
V ×1; neighbours 4 O at 1.70–1.73 Å
P ×1; neighbours 4 O at 1.53–1.56 Å
P ×1; neighbours 4 O at 1.54–1.56 Å
P ×1; neighbours 4 O at 1.53–1.56 Å
Pb ×1; neighbours 7 O at 2.35–2.99 Å
Pb ×1; neighbours 7 O at 2.35–3.02 Å
Pb ×1; neighbours 7 O at 2.33–3.02 Å
Pb ×1; neighbours 7 O at 2.37–2.88 Å
Pb ×1; neighbours 8 O at 2.48–2.99 Å
Pb ×1; neighbours 8 O at 2.45–2.91 Å
O ×1; neighbours 1 V at 1.73 Å, 3 Pb at 2.35–2.74 Å
O ×1; neighbours 1 P at 1.56 Å, 3 Pb at 2.39–3.02 Å
O ×1; neighbours 1 P at 1.55 Å, 3 Pb at 2.39–3.02 Å
O ×1; neighbours 1 P at 1.55 Å, 3 Pb at 2.37–2.96 Å
O ×1; neighbours 1 V at 1.72 Å, 3 Pb at 2.42–2.99 Å
O ×1; neighbours 1 P at 1.55 Å, 3 Pb at 2.43–2.88 Å
O ×1; neighbours 1 P at 1.56 Å, 3 Pb at 2.40–2.99 Å
O ×1; neighbours 1 P at 1.56 Å, 3 Pb at 2.37–2.79 Å
O ×1; neighbours 1 V at 1.70 Å, 2 Pb at 2.35–2.91 Å
O ×1; neighbours 1 P at 1.53 Å, 2 Pb at 2.35–2.92 Å
O ×1; neighbours 1 P at 1.54 Å, 2 Pb at 2.33–2.99 Å
O ×1; neighbours 1 P at 1.53 Å, 2 Pb at 2.37–2.86 Å
O ×1; neighbours 1 V at 1.70 Å, 3 Pb at 2.48–2.94 Å
O ×1; neighbours 1 P at 1.53 Å, 3 Pb at 2.57–2.85 Å
O ×1; neighbours 1 P at 1.54 Å, 3 Pb at 2.45–2.87 Å
O ×1; neighbours 1 P at 1.53 Å, 3 Pb at 2.61–2.79 Å
Volume 368.3 Å³ per formula unit, formation energy -2.015 eV/atom